## Relaxed crystal structures (calculated, from a machine-learned potential, ±0.05 eV per atom)

### TlCu2TaS4
Space group Ama2 (No. 40), 32 atoms in the conventional cell
Cell: a = 7.308 Å, b = 18.066 Å, c = 5.502 Å
Ta ×4 at 0.7500 0.8861 0.4972; neighbours 4 S at 2.27–2.32 Å, 4 Cu at 2.75 Å
Tl ×4 at 0.7500 0.6805 0.2312; neighbours 7 S at 3.28–3.62 Å
Cu ×4 at 0.2500 0.6091 0.4972; neighbours 4 S at 2.33 Å, 2 Ta at 2.75 Å
Cu ×4 at 0.5000 0.5000 0.9717; neighbours 4 S at 2.32–2.34 Å, 2 Ta at 2.76 Å
S ×8 at 0.0048 0.8900 0.2540; neighbours 1 Ta at 2.29 Å, 2 Cu at 2.32–2.34 Å, 2 Tl at 3.42–3.62 Å
S ×4 at 0.7500 0.7859 0.7467; neighbours 1 Ta at 2.27 Å, 1 Cu at 2.34 Å, 2 Tl at 3.28–3.42 Å
S ×4 at 0.2500 0.5077 0.2349; neighbours 1 Ta at 2.32 Å, 3 Cu at 2.33 Å, 1 Tl at 3.40 Å
Volume 181.6 Å³ per formula unit, formation energy −5.67 eV per formula unit

### CoAlC2P2N2O8
Space group P2_1/c (No. 14), 64 atoms in the conventional cell
Cell: a = 8.539 Å, b = 14.803 Å, c = 7.793 Å, β = 108.12 °
Al ×4 at 0.2561 0.4655 0.0066; neighbours 4 O at 1.72–1.76 Å
Co ×4 at 0.7913 0.2366 0.0036; neighbours 5 O at 1.80–2.44 Å, 1 N at 2.29 Å
P ×4 at 0.5902 0.3776 0.1551; neighbours 4 O at 1.51–1.53 Å
P ×4 at 0.9236 0.3820 0.8793; neighbours 4 O at 1.53–1.54 Å
C ×4 at 0.1577 0.1417 0.0080; neighbours 1 N at 1.15 Å, 1 C at 1.38 Å
C ×4 at 0.3190 0.1132 0.0450; neighbours 1 N at 1.16 Å, 1 C at 1.38 Å
N ×4 at 0.0248 0.1662 0.9866; neighbours 1 C at 1.15 Å, 1 Co at 2.29 Å
N ×4 at 0.4550 0.0895 0.0851; neighbours 1 C at 1.16 Å
O ×4 at 0.4080 0.3938 0.1337; neighbours 1 P at 1.53 Å, 1 Al at 1.73 Å
O ×4 at 0.6739 0.3479 0.3510; neighbours 1 P at 1.53 Å, 1 Co at 1.80 Å
O ×4 at 0.6049 0.3083 0.0185; neighbours 1 P at 1.51 Å, 1 Co at 1.95 Å
O ×4 at 0.6686 0.4680 0.1318; neighbours 1 P at 1.53 Å, 1 Al at 1.72 Å
O ×4 at 0.9343 0.3381 0.0619; neighbours 1 P at 1.54 Å, 1 Co at 1.90 Å
O ×4 at 0.8300 0.4715 0.8559; neighbours 1 P at 1.53 Å, 1 Al at 1.75 Å
O ×4 at 0.8289 0.3124 0.7413; neighbours 1 P at 1.53 Å, 2 Co at 1.92–2.44 Å
O ×4 at 0.0958 0.3997 0.8669; neighbours 1 P at 1.53 Å, 1 Al at 1.76 Å
Volume 234.0 Å³ per formula unit, formation energy −26.18 eV per formula unit

### GdCuAl
Space group P-62m (No. 189), 9 atoms in the conventional cell
Cell: a = 7.032 Å, c = 4.054 Å
Gd ×3 at 0.4164 0.4164 0.0000; neighbours 5 Cu at 2.93 Å, 6 Al at 3.19–3.25 Å, 6 Gd at 3.66–4.05 Å
Al ×3 at 0.7661 0.7661 0.5000; neighbours 4 Cu at 2.61–2.76 Å, 2 Al at 2.85 Å, 6 Gd at 3.19–3.25 Å
Cu ×2 at 0.6667 0.3333 0.5000; neighbours 3 Al at 2.76 Å, 6 Gd at 2.93 Å
Cu ×1 at 0.0000 0.0000 0.0000; neighbours 6 Al at 2.61 Å, 3 Gd at 2.93 Å
Volume 57.9 Å³ per formula unit, formation energy −1.34 eV per formula unit

### Li4Mn4Ti4VO18
Space group P2_1/c (No. 14), 62 atoms in the conventional cell
Cell: a = 2.857 Å, b = 25.240 Å, c = 9.044 Å, β = 90.17 °
Li ×4 at 0.0193 0.9926 0.1914; neighbours 5 O at 2.04–2.18 Å
Li ×4 at 0.0172 0.1855 0.1675; neighbours 4 O at 2.11–2.16 Å
Ti ×4 at 0.0213 0.0983 0.9742; neighbours 6 O at 1.88–2.04 Å, 2 Ti at 2.86 Å
Ti ×4 at 0.4836 0.8116 0.1844; neighbours 6 O at 1.90–2.07 Å, 2 Ti at 2.86 Å
Mn ×4 at 0.0156 0.3095 0.9714; neighbours 5 O at 1.92–2.12 Å
Mn ×4 at 0.4831 0.5852 0.1741; neighbours 6 O at 1.90–2.27 Å
V ×2 at 0.0000 0.5000 0.0000; neighbours 6 O at 1.85–2.00 Å, 2 V at 2.86 Å
O ×4 at 0.0162 0.4216 0.9646; neighbours 2 Mn at 1.90 Å, 1 V at 2.00 Å
O ×4 at 0.4829 0.9469 0.0768; neighbours 2 Ti at 1.88–1.89 Å, 2 Li at 2.04–2.18 Å
O ×4 at 0.5174 0.1527 0.0220; neighbours 3 Ti at 2.02–2.07 Å, 2 Li at 2.11 Å
O ×4 at 0.4849 0.6696 0.1599; neighbours 3 Mn at 1.93–2.13 Å, 2 Li at 2.15 Å
O ×4 at 0.9831 0.7660 0.1311; neighbours 2 Ti at 1.90 Å, 1 Mn at 2.12 Å
O ×4 at 0.4688 0.4963 0.1413; neighbours 2 V at 1.85–1.99 Å, 2 Li at 2.06–2.10 Å, 1 Mn at 2.27 Å
O ×4 at 0.5164 0.2943 0.1069; neighbours 2 Mn at 1.92 Å, 1 Ti at 1.94 Å
O ×4 at 0.9836 0.8636 0.2117; neighbours 3 Ti at 1.94–1.96 Å
O ×4 at 0.0184 0.0774 0.1829; neighbours 2 Mn at 1.93 Å, 1 Ti at 1.96 Å, 1 Li at 2.14 Å
Volume 326.0 Å³ per formula unit, formation energy −80.20 eV per formula unit

### Mg15Cr
Space group P-6m2 (No. 187), 16 atoms in the conventional cell
Cell: a = 6.325 Å, c = 10.198 Å
Mg ×1 at 0.6667 0.3333 0.5000; neighbours 12 Mg at 3.16 Å
Mg ×3 at 0.6654 0.8327 0.0000; neighbours 10 Mg at 3.10–3.17 Å, 2 Cr at 3.16 Å
Mg ×3 at 0.6683 0.8341 0.5000; neighbours 12 Mg at 3.13–3.19 Å
Mg ×6 at 0.8309 0.6619 0.7557; neighbours 1 Cr at 3.07 Å, 11 Mg at 3.10–3.21 Å
Mg ×2 at 0.3333 0.6667 0.7484; neighbours 12 Mg at 3.13–3.16 Å
Cr ×1 at 0.6667 0.3333 0.0000; neighbours 12 Mg at 3.07–3.16 Å
Volume 353.4 Å³ per formula unit, formation energy 0.99 eV per formula unit

### Co3Ni2Te3O16
Space group Cm (No. 8), 48 atoms in the conventional cell
Cell: a = 9.966 Å, b = 5.881 Å, c = 8.975 Å, β = 90.43 °
Co ×2 at 0.8304 0.0000 0.7886; neighbours 6 O at 1.90–1.96 Å
Co ×4 at 0.4169 0.7516 0.2891; neighbours 6 O at 1.87–1.96 Å
Ni ×2 at 0.6764 0.0000 0.4890; neighbours 6 O at 1.92–2.30 Å
Ni ×2 at 0.3457 0.0000 0.0237; neighbours 6 O at 1.96–2.15 Å
Te ×4 at 0.5812 0.7513 0.7843; neighbours 6 O at 1.87–2.00 Å
Te ×2 at 0.1669 0.0000 0.2875; neighbours 6 O at 1.92–1.96 Å
O ×4 at 0.5823 0.7356 0.4013; neighbours 1 Te at 1.92 Å, 1 Co at 1.93 Å, 1 Ni at 1.98 Å
O ×2 at 0.5087 0.0000 0.6635; neighbours 2 Te at 1.96 Å, 1 Ni at 2.30 Å
O ×2 at 0.6660 0.0000 0.9046; neighbours 1 Co at 1.95 Å, 2 Te at 2.00 Å
O ×2 at 0.9952 0.0000 0.6713; neighbours 1 Co at 1.96 Å, 2 Te at 1.98 Å
O ×2 at 0.9983 0.0000 0.1792; neighbours 1 Te at 1.94 Å, 2 Co at 1.96 Å
O ×4 at 0.7394 0.7781 0.6711; neighbours 1 Te at 1.89 Å, 1 Co at 1.90 Å, 1 Ni at 2.18 Å
O ×2 at 0.1633 0.0000 0.8949; neighbours 2 Te at 1.96 Å, 1 Ni at 2.15 Å
O ×2 at 0.8443 0.0000 0.3862; neighbours 2 Co at 1.87 Å, 1 Ni at 1.92 Å
O ×4 at 0.2603 0.7775 0.1657; neighbours 1 Co at 1.91 Å, 1 Te at 1.95 Å, 1 Ni at 2.02 Å
O ×2 at 0.3364 0.0000 0.3997; neighbours 2 Co at 1.94 Å, 1 Te at 1.96 Å
O ×4 at 0.4239 0.7374 0.8960; neighbours 1 Te at 1.87 Å, 1 Co at 1.93 Å, 1 Ni at 2.08 Å
O ×2 at 0.4835 0.0000 0.1807; neighbours 2 Co at 1.88 Å, 1 Ni at 1.96 Å
Volume 263.0 Å³ per formula unit, formation energy −24.56 eV per formula unit